## Relaxed crystal structure (calculated, machine-learned potential, ±0.7 kcal/mol per atom)

Li5Co5Fe2O12
Space group C2 (No. 5), 48 atoms in the conventional cell
Cell: a = 4.959 Å, b = 8.619 Å, c = 9.696 Å, β = 100.30 °
Li ×4 at 0.7490 0.0751 0.2352; neighbours 6 O at 1.94–2.29 Å
Li ×4 at 0.2585 0.4258 0.7678; neighbours 6 O at 1.96–2.35 Å
Li ×2 at 0.0000 0.0819 0.0000; neighbours 6 O at 2.05–2.10 Å
Fe ×2 at 0.0000 0.2464 0.5000; neighbours 6 O at 2.00–2.03 Å
Fe ×2 at 0.5000 0.2506 0.0000; neighbours 6 O at 1.99–2.02 Å
Co ×2 at 0.5000 0.4128 0.5000; neighbours 6 O at 1.92–1.95 Å
Co ×4 at 0.7566 0.2448 0.7590; neighbours 6 O at 1.99–2.20 Å
Co ×2 at 0.5000 0.0784 0.5000; neighbours 6 O at 1.93–1.94 Å
Co ×2 at 0.0000 0.4195 0.0000; neighbours 6 O at 1.93–1.96 Å
O ×4 at 0.6103 0.2456 0.3902; neighbours 3 Co at 1.93–2.11 Å, 1 Fe at 2.03 Å, 2 Li at 2.29–2.35 Å
O ×4 at 0.6122 0.0823 0.8814; neighbours 3 Li at 1.94–2.06 Å, 2 Co at 1.96–2.05 Å, 1 Fe at 1.99 Å
O ×4 at 0.8637 0.0746 0.6107; neighbours 3 Co at 1.93–2.18 Å, 1 Fe at 2.02 Å, 2 Li at 2.13–2.21 Å
O ×4 at 0.3577 0.4129 0.1173; neighbours 2 Co at 1.93–2.03 Å, 3 Li at 1.94–2.05 Å, 1 Fe at 2.01 Å
O ×4 at 0.1376 0.4170 0.3909; neighbours 3 Co at 1.92–2.20 Å, 1 Fe at 2.00 Å, 2 Li at 2.18–2.27 Å
O ×4 at 0.1225 0.2639 0.8811; neighbours 2 Co at 1.94–1.99 Å, 3 Li at 1.97–2.14 Å, 1 Fe at 2.02 Å
Volume 203.9 Å³ per formula unit, formation energy −936 kcal/mol

---

## Relaxed crystal structures (±1.5 kcal/mol per atom)

UPdAs2
Space group P4/nmm (No. 129), 8 atoms in the conventional cell, origin choice 2
Cell: a = 3.953 Å, c = 9.535 Å
U ×2 at 0.2500 0.2500 0.7630; neighbours 8 As at 2.90–3.00 Å, 4 Pd at 3.19 Å, 4 U at 3.95 Å
As ×2 at 0.2500 0.7500 0.0000; neighbours 4 As at 2.80 Å, 4 U at 3.00 Å
As ×2 at 0.2500 0.2500 0.3169; neighbours 4 Pd at 2.64 Å, 4 U at 2.90 Å
Pd ×2 at 0.2500 0.7500 0.5000; neighbours 4 As at 2.64 Å, 4 Pd at 2.80 Å, 4 U at 3.19 Å
Volume 74.5 Å³ per formula unit, formation energy -82 kcal/mol
Same arrangement of atoms: YCuAs2, ZrNiP2, LaFeSb2, TbCuAs2

RbB10H9
Space group Pna2_1 (No. 33), 160 atoms in the conventional cell
Cell: a = 12.096 Å, b = 7.141 Å, c = 18.908 Å
Rb ×4 at 0.1266 0.6658 0.5783; neighbours 12 H at 2.76–3.66 Å, 11 B at 3.28–3.63 Å
Rb ×4 at 0.8663 0.3295 0.4216; neighbours 13 H at 2.81–3.68 Å, 11 B at 3.35–3.64 Å
B ×4 at 0.3010 0.9232 0.8174; neighbours 1 H at 1.18 Å, 4 B at 1.67–1.71 Å, 1 Rb at 3.35 Å
B ×4 at 0.3088 0.1331 0.7783; neighbours 1 H at 1.30 Å, 5 B at 1.67–1.81 Å
B ×4 at 0.2132 0.0903 0.8500; neighbours 1 H at 1.19 Å, 5 B at 1.71–1.83 Å, 1 Rb at 3.43 Å
B ×4 at 0.3298 0.9980 0.9007; neighbours 1 H at 1.19 Å, 5 B at 1.70–1.83 Å, 2 Rb at 3.35–3.60 Å
B ×4 at 0.4232 0.0372 0.8278; neighbours 1 H at 1.19 Å, 5 B at 1.70–1.82 Å, 1 Rb at 3.44 Å
B ×4 at 0.2594 0.3269 0.8309; neighbours 1 H at 1.19 Å, 5 B at 1.71–1.82 Å, 1 Rb at 3.36 Å
B ×4 at 0.2762 0.2308 0.9184; neighbours 1 H at 1.20 Å, 5 B at 1.70–1.83 Å, 2 Rb at 3.28–3.58 Å
B ×4 at 0.4245 0.1936 0.9035; neighbours 1 H at 1.19 Å, 5 B at 1.71–1.83 Å, 2 Rb at 3.37–3.64 Å
B ×4 at 0.4050 0.2866 0.8156; neighbours 1 H at 1.30 Å, 5 B at 1.67–1.81 Å
B ×4 at 0.3603 0.4025 0.8870; neighbours 1 H at 1.19 Å, 4 B at 1.67–1.71 Å, 1 Rb at 3.41 Å
B ×4 at 0.4011 0.1070 0.6080; neighbours 1 H at 1.19 Å, 4 B at 1.67–1.71 Å, 2 Rb at 3.40–3.58 Å
B ×4 at 0.5021 0.1818 0.6640; neighbours 1 H at 1.19 Å, 5 B at 1.70–1.82 Å, 1 Rb at 3.33 Å
B ×4 at 0.4837 0.2810 0.5767; neighbours 1 H at 1.19 Å, 5 B at 1.70–1.83 Å, 2 Rb at 3.35–3.63 Å
B ×4 at 0.3356 0.3154 0.5928; neighbours 1 H at 1.19 Å, 5 B at 1.71–1.83 Å, 2 Rb at 3.42–3.57 Å
B ×4 at 0.3564 0.2199 0.6801; neighbours 1 H at 1.30 Å, 5 B at 1.67–1.81 Å
B ×4 at 0.5470 0.4194 0.6455; neighbours 1 H at 1.19 Å, 5 B at 1.71–1.83 Å, 1 Rb at 3.36 Å
B ×4 at 0.4295 0.5125 0.5956; neighbours 1 H at 1.19 Å, 5 B at 1.70–1.83 Å, 1 Rb at 3.33 Å
B ×4 at 0.3372 0.4695 0.6690; neighbours 1 H at 1.19 Å, 5 B at 1.70–1.81 Å, 1 Rb at 3.38 Å
B ×4 at 0.4524 0.3735 0.7175; neighbours 1 H at 1.30 Å, 5 B at 1.67–1.81 Å
B ×4 at 0.4590 0.5846 0.6792; neighbours 1 H at 1.18 Å, 4 B at 1.67–1.71 Å, 1 Rb at 3.31 Å
H ×4 at 0.2835 0.1144 0.7118; neighbours 2 B at 1.30 Å
H ×4 at 0.4789 0.3897 0.7839; neighbours 2 B at 1.30 Å
H ×4 at 0.2822 0.7722 0.7944; neighbours 1 B at 1.18 Å, 1 Rb at 3.09 Å
H ×4 at 0.1165 0.0608 0.8528; neighbours 1 B at 1.19 Å, 1 Rb at 3.08 Å
H ×4 at 0.3338 0.8863 0.9476; neighbours 1 B at 1.19 Å, 3 Rb at 2.91–3.68 Å
H ×4 at 0.5071 0.9681 0.8083; neighbours 1 B at 1.19 Å, 1 Rb at 2.81 Å
H ×4 at 0.1955 0.4315 0.8043; neighbours 1 B at 1.19 Å, 1 Rb at 2.90 Å
H ×4 at 0.2236 0.2587 0.9709; neighbours 1 B at 1.20 Å, 2 Rb at 2.80–3.27 Å
H ×4 at 0.5025 0.1897 0.9422; neighbours 1 B at 1.19 Å, 2 Rb at 3.01–3.05 Å
H ×4 at 0.3801 0.5551 0.9083; neighbours 1 B at 1.19 Å, 2 Rb at 3.10–3.65 Å
H ×4 at 0.3813 0.9550 0.5857; neighbours 1 B at 1.19 Å, 2 Rb at 3.09–3.47 Å
H ×4 at 0.5666 0.0780 0.6904; neighbours 1 B at 1.19 Å, 1 Rb at 2.84 Å
H ×4 at 0.5351 0.2571 0.5235; neighbours 1 B at 1.19 Å, 2 Rb at 2.87–3.38 Å
H ×4 at 0.2569 0.3188 0.5548; neighbours 1 B at 1.19 Å, 2 Rb at 2.97–3.04 Å
H ×4 at 0.6438 0.4494 0.6428; neighbours 1 B at 1.19 Å, 1 Rb at 3.01 Å
H ×4 at 0.4248 0.6242 0.5488; neighbours 1 B at 1.19 Å, 2 Rb at 2.92–3.66 Å
H ×4 at 0.2536 0.5372 0.6896; neighbours 1 B at 1.19 Å, 1 Rb at 2.76 Å
H ×4 at 0.4773 0.7349 0.7030; neighbours 1 B at 1.18 Å, 1 Rb at 3.05 Å
Volume 204.2 Å³ per formula unit, formation energy -83 kcal/mol